Crystal structures (calculated, from a machine-learned potential, ±5 kJ/mol per atom)

YPS4
Space group I4_1/acd (No. 142), 96 atoms in the conventional cell, origin choice 2
Cell: a = 10.620 Å, c = 18.925 Å
Y ×8 at 0.0000 0.2500 0.8750; neighbours 8 S at 2.79–2.99 Å
Y ×8 at 0.5000 0.7500 0.1250; neighbours 8 S at 2.88 Å
P ×16 at 0.0375 0.0000 0.2500; neighbours 4 S at 2.03 Å
S ×32 at 0.0876 0.6117 0.9965; neighbours 1 P at 2.03 Å, 2 Y at 2.88–2.99 Å
S ×32 at 0.2543 0.3185 0.0891; neighbours 1 P at 2.03 Å, 2 Y at 2.79–2.88 Å
Volume 133.4 Å³ per formula unit, formation energy -722 kJ/mol
Same arrangement of atoms: ErPS4, HoPS4, SmPS4, CePS4

PbTm2S4
Space group Pnma (No. 62), 28 atoms in the conventional cell
Cell: a = 11.833 Å, b = 3.919 Å, c = 14.203 Å
Tm ×4 at 0.9380 0.2500 0.8901; neighbours 6 S at 2.67–2.74 Å
Tm ×4 at 0.9163 0.2500 0.3987; neighbours 6 S at 2.64–2.72 Å
Pb ×4 at 0.2732 0.2500 0.8383; neighbours 8 S at 2.97–3.52 Å
S ×4 at 0.7060 0.2500 0.3294; neighbours 3 Tm at 2.68–2.74 Å, 2 Pb at 3.09 Å
S ×4 at 0.6273 0.2500 0.0264; neighbours 3 Tm at 2.71 Å, 2 Pb at 2.99 Å
S ×4 at 0.5165 0.2500 0.7873; neighbours 3 Tm at 2.64–2.69 Å, 2 Pb at 2.97–3.52 Å
S ×4 at 0.9117 0.2500 0.0768; neighbours 3 Tm at 2.67–2.69 Å, 2 Pb at 3.18 Å
Volume 164.7 Å³ per formula unit, formation energy -1246 kJ/mol

Eu2Ni5Zn5
Space group Pmmm (No. 47), 12 atoms in the conventional cell
Cell: a = 3.982 Å, b = 5.294 Å, c = 8.982 Å
Eu ×1 at 0.5000 0.0000 0.0000; neighbours 6 Ni at 3.04–3.08 Å, 12 Zn at 3.31–3.33 Å, 2 Eu at 3.98 Å
Eu ×1 at 0.5000 0.5000 0.5000; neighbours 10 Ni at 2.99–3.31 Å, 8 Zn at 3.23 Å, 2 Eu at 3.98 Å
Zn ×1 at 0.0000 0.5000 0.0000; neighbours 4 Ni at 2.49 Å, 4 Zn at 2.68 Å, 4 Eu at 3.31 Å
Zn ×4 at 0.0000 0.2475 0.2585; neighbours 5 Ni at 2.50–2.53 Å, 3 Zn at 2.62–2.68 Å, 4 Eu at 3.23–3.33 Å
Ni ×2 at 0.5000 0.0000 0.3431; neighbours 5 Ni at 2.44–3.08 Å, 4 Zn at 2.50 Å, 3 Eu at 3.00–3.08 Å
Ni ×2 at 0.5000 0.5000 0.8329; neighbours 6 Zn at 2.49–2.53 Å, 3 Eu at 2.99–3.04 Å, 3 Ni at 3.00–3.08 Å
Ni ×1 at 0.0000 0.0000 0.5000; neighbours 4 Ni at 2.44 Å, 4 Zn at 2.53 Å, 4 Eu at 3.31 Å
Volume 189.3 Å³ per formula unit, formation energy -299 kJ/mol

BeInSi2
Space group F-43m (No. 216), 16 atoms in the conventional cell
Cell: a = 6.370 Å
Be ×4 at 0.0000 0.0000 0.0000; neighbours 4 In at 2.76 Å
In ×4 at 0.7500 0.7500 0.7500; neighbours 4 Be at 2.76 Å, 4 Si at 2.76 Å
Si ×4 at 0.5000 0.5000 0.5000; neighbours 4 In at 2.76 Å
Si ×4 at 0.2500 0.7500 0.7500
Volume 64.6 Å³ per formula unit, formation energy 283 kJ/mol

Re2Sb4O13
Space group P-1 (No. 2), 38 atoms in the conventional cell
Cell: a = 7.653 Å, b = 9.289 Å, c = 9.925 Å, α = 72.20 °, β = 68.97 °, γ = 66.06 °
Re ×2 at 0.3235 0.5448 0.2175; neighbours 4 O at 1.72–1.75 Å
Re ×2 at 0.1527 0.6685 0.6301; neighbours 4 O at 1.71–1.77 Å
Sb ×2 at 0.7798 0.0893 0.1106; neighbours 3 O at 1.95–2.09 Å
Sb ×2 at 0.7093 0.8415 0.4500; neighbours 4 O at 1.95–2.41 Å
Sb ×2 at 0.8031 0.7313 0.0364; neighbours 3 O at 1.95–2.08 Å
Sb ×2 at 0.6683 0.0442 0.7350; neighbours 3 O at 1.95–2.02 Å
O ×2 at 0.9337 0.9036 0.9918; neighbours 3 Sb at 2.08 Å
O ×2 at 0.5712 0.9976 0.5934; neighbours 3 Sb at 2.02–2.17 Å
O ×2 at 0.8499 0.9757 0.2941; neighbours 2 Sb at 1.95 Å
O ×2 at 0.6670 0.8493 0.8829; neighbours 2 Sb at 1.95 Å
O ×2 at 0.6260 0.8720 0.1845; neighbours 2 Sb at 2.00 Å
O ×2 at 0.4890 0.6521 0.1500; neighbours 1 Re at 1.75 Å
O ×2 at 0.1434 0.6190 0.3674; neighbours 1 Re at 1.73 Å
O ×2 at 0.4424 0.3427 0.2693; neighbours 1 Re at 1.72 Å
O ×2 at 0.2147 0.5730 0.0819; neighbours 1 Re at 1.73 Å
O ×2 at 0.1372 0.7019 0.7968; neighbours 1 Re at 1.73 Å
O ×2 at 0.9428 0.8145 0.5750; neighbours 1 Re at 1.77 Å, 1 Sb at 2.41 Å
O ×2 at 0.1514 0.4764 0.6648; neighbours 1 Re at 1.71 Å
O ×2 at 0.3710 0.6874 0.5063; neighbours 1 Re at 1.72 Å
Volume 295.6 Å³ per formula unit, formation energy -2798 kJ/mol

Al2S3
Space group R-3c (No. 167), 30 atoms in the conventional cell
Cell: a = 6.006 Å, c = 16.261 Å
Al ×12 at 0.3333 0.6667 0.5158; neighbours 6 S at 2.36–2.45 Å
S ×18 at 0.3062 0.0000 0.7500; neighbours 4 Al at 2.36–2.45 Å
Volume 84.7 Å³ per formula unit, formation energy -623 kJ/mol
Same arrangement of atoms: In2O3, Zr3N2, Ho2S3, Fe2O3